Relaxed crystal structure (computed, ±0.7 kcal/mol per atom)

### MgCrF6
Space group P1 (No. 1), 8 atoms in the conventional cell
Cell: a = 5.099 Å, b = 5.102 Å, c = 5.345 Å, α = 62.42 °, β = 62.57 °, γ = 61.79 °
Mg ×1 at 0.6682 0.6691 0.9842; neighbours 6 F at 1.95–2.05 Å
Cr ×1 at 0.0105 0.0113 0.9803; neighbours 6 F at 1.79–1.85 Å
F ×1 at 0.8007 0.0469 0.7616; neighbours 1 Cr at 1.82 Å, 1 Mg at 1.99 Å
F ×1 at 0.3900 0.7972 0.7602; neighbours 1 Cr at 1.85 Å, 1 Mg at 1.96 Å
F ×1 at 0.9013 0.6572 0.2027; neighbours 1 Cr at 1.83 Å, 1 Mg at 1.98 Å
F ×1 at 0.6530 0.2439 0.2036; neighbours 1 Cr at 1.85 Å, 1 Mg at 1.95 Å
F ×1 at 0.2354 0.9023 0.2102; neighbours 1 Cr at 1.79 Å, 1 Mg at 2.03 Å
F ×1 at 0.0550 0.3863 0.7544; neighbours 1 Cr at 1.79 Å, 1 Mg at 2.05 Å
Volume 103.3 Å³ per formula unit, formation energy -541 kcal/mol

---

Relaxed crystal structure (±1.2 kcal/mol per atom)

### MgNd2Cu2
Space group P4/mbm (No. 127), 10 atoms in the conventional cell
Cell: a = 7.774 Å, c = 3.776 Å
Nd ×4 at 0.6738 0.1738 0.5000; neighbours 6 Cu at 2.95–2.99 Å, 4 Mg at 3.44 Å, 7 Nd at 3.78–4.06 Å
Mg ×2 at 0.5000 0.5000 0.0000; neighbours 4 Cu at 3.10 Å, 8 Nd at 3.44 Å
Cu ×4 at 0.8801 0.3801 0.0000; neighbours 1 Cu at 2.64 Å, 6 Nd at 2.95–2.99 Å, 2 Mg at 3.10 Å
Volume 114.1 Å³ per formula unit, formation energy -22 kcal/mol